Relaxed crystal structures (computed, from a machine-learned potential, ±0.7 kcal/mol per atom)

### FePO4
Space group Cc (No. 9), 192 atoms in the conventional cell
Cell: a = 17.885 Å, b = 10.166 Å, c = 16.744 Å, β = 99.30 °
Fe ×4 at 0.7412 0.4318 0.0029; neighbours 4 O at 1.85 Å
Fe ×4 at 0.5177 0.1566 0.0038; neighbours 4 O at 1.85 Å
Fe ×4 at 0.7680 0.0918 0.5049; neighbours 4 O at 1.85 Å
Fe ×4 at 0.9917 0.1816 0.0029; neighbours 4 O at 1.85 Å
Fe ×4 at 0.8385 0.0935 0.2540; neighbours 4 O at 1.85–1.86 Å
Fe ×4 at 0.5883 0.6572 0.7533; neighbours 4 O at 1.85 Å
Fe ×4 at 0.6109 0.8192 0.2520; neighbours 4 O at 1.85 Å
Fe ×4 at 0.8608 0.4297 0.7518; neighbours 4 O at 1.85 Å
P ×4 at 0.9929 0.9064 0.6893; neighbours 4 O at 1.53 Å
P ×4 at 0.8985 0.4319 0.9410; neighbours 4 O at 1.53 Å
P ×4 at 0.9232 0.0930 0.4402; neighbours 4 O at 1.53 Å
P ×4 at 0.6493 0.3174 0.4417; neighbours 4 O at 1.53 Å
P ×4 at 0.7430 0.3435 0.1891; neighbours 4 O at 1.53 Å
P ×4 at 0.7691 0.8205 0.1908; neighbours 4 O at 1.53 Å
P ×4 at 0.6729 0.8433 0.4393; neighbours 4 O at 1.53 Å
P ×4 at 0.5189 0.9311 0.6899; neighbours 4 O at 1.53 Å
O ×4 at 0.8046 0.9210 0.2537; neighbours 1 P at 1.53 Å, 1 Fe at 1.86 Å
O ×4 at 0.5777 0.7430 0.9653; neighbours 1 P at 1.53 Å, 1 Fe at 1.86 Å
O ×4 at 0.6323 0.1132 0.8560; neighbours 1 P at 1.53 Å, 1 Fe at 1.85 Å
O ×4 at 0.5065 0.5490 0.7169; neighbours 1 P at 1.53 Å, 1 Fe at 1.85 Å
O ×4 at 0.6985 0.2391 0.7173; neighbours 1 P at 1.53 Å, 1 Fe at 1.85 Å
O ×4 at 0.8801 0.3677 0.8574; neighbours 1 P at 1.53 Å, 1 Fe at 1.86 Å
O ×4 at 0.7482 0.1110 0.6091; neighbours 1 P at 1.53 Å, 1 Fe at 1.85 Å
O ×4 at 0.9291 0.3269 0.0033; neighbours 1 P at 1.53 Å, 1 Fe at 1.85 Å
O ×4 at 0.9949 0.8256 0.9656; neighbours 1 P at 1.53 Å, 1 Fe at 1.86 Å
O ×4 at 0.9085 0.1233 0.1848; neighbours 1 P at 1.53 Å, 1 Fe at 1.86 Å
O ×4 at 0.9482 0.5114 0.2171; neighbours 1 P at 1.53 Å, 1 Fe at 1.85 Å
O ×4 at 0.5404 0.6848 0.2502; neighbours 1 P at 1.53 Å, 1 Fe at 1.86 Å
O ×4 at 0.8274 0.4922 0.9658; neighbours 1 P at 1.53 Å, 1 Fe at 1.86 Å
O ×4 at 0.6588 0.3742 0.1850; neighbours 1 P at 1.53 Å, 1 Fe at 1.86 Å
O ×4 at 0.9571 0.4600 0.4371; neighbours 1 P at 1.53 Å, 1 Fe at 1.85 Å
O ×4 at 0.6796 0.5782 0.0045; neighbours 1 P at 1.53 Å, 1 Fe at 1.86 Å
O ×4 at 0.7653 0.3618 0.1056; neighbours 1 P at 1.53 Å, 1 Fe at 1.85 Å
O ×4 at 0.7449 0.9238 0.4645; neighbours 1 P at 1.53 Å, 1 Fe at 1.86 Å
O ×4 at 0.6204 0.1348 0.0018; neighbours 1 P at 1.53 Å, 1 Fe at 1.86 Å
O ×4 at 0.7909 0.5649 0.7494; neighbours 1 P at 1.53 Å, 1 Fe at 1.85 Å
O ×4 at 0.9455 0.9486 0.4342; neighbours 1 P at 1.53 Å, 1 Fe at 1.86 Å
O ×4 at 0.9980 0.3634 0.6080; neighbours 1 P at 1.53 Å, 1 Fe at 1.85 Å
O ×4 at 0.6940 0.6980 0.4345; neighbours 1 P at 1.53 Å, 1 Fe at 1.86 Å
O ×4 at 0.8710 0.8884 0.0034; neighbours 1 P at 1.53 Å, 1 Fe at 1.86 Å
O ×4 at 0.7564 0.2012 0.2171; neighbours 1 P at 1.53 Å, 1 Fe at 1.85 Å
O ×4 at 0.6318 0.3831 0.3586; neighbours 1 P at 1.53 Å, 1 Fe at 1.85 Å
O ×4 at 0.5156 0.6130 0.1060; neighbours 1 P at 1.53 Å, 1 Fe at 1.85 Å
O ×4 at 0.8250 0.7090 0.1836; neighbours 1 P at 1.53 Å, 1 Fe at 1.86 Å
O ×4 at 0.5741 0.9562 0.1829; neighbours 1 P at 1.53 Å, 1 Fe at 1.86 Å
O ×4 at 0.5553 0.1698 0.2523; neighbours 1 P at 1.53 Å, 1 Fe at 1.85 Å
O ×4 at 0.7082 0.2096 0.4382; neighbours 1 P at 1.53 Å, 1 Fe at 1.85 Å
O ×4 at 0.8822 0.8609 0.8579; neighbours 1 P at 1.53 Å, 1 Fe at 1.85 Å
Volume 93.9 Å³ per formula unit, formation energy −300 kcal/mol

---

### FeP2O7
Space group C2 (No. 5), 20 atoms in the conventional cell
Cell: a = 6.381 Å, b = 7.771 Å, c = 4.445 Å, β = 100.57 °
Fe ×2 at 0.0000 0.8945 0.0000; neighbours 6 O at 1.84–1.99 Å
P ×4 at 0.7955 0.5382 0.5884; neighbours 4 O at 1.49–1.59 Å
O ×2 at 0.0000 0.4489 0.5000; neighbours 2 P at 1.59 Å
O ×4 at 0.2695 0.4006 0.1935; neighbours 1 P at 1.55 Å, 1 Fe at 1.84 Å
O ×4 at 0.1471 0.7070 0.2612; neighbours 1 P at 1.49 Å, 1 Fe at 1.99 Å
O ×4 at 0.6347 0.5592 0.2928; neighbours 1 P at 1.52 Å, 1 Fe at 1.91 Å
Volume 108.3 Å³ per formula unit, formation energy −464 kcal/mol

---

### Fe2PO5
Space group Pnma (No. 62), 32 atoms in the conventional cell
Cell: a = 7.353 Å, b = 6.414 Å, c = 7.425 Å
Fe ×4 at 0.8444 0.7500 0.7862; neighbours 6 O at 1.89–2.21 Å
Fe ×4 at 0.5000 0.0000 0.0000; neighbours 6 O at 2.04–2.22 Å
P ×4 at 0.8777 0.2500 0.8693; neighbours 4 O at 1.51–1.55 Å
O ×8 at 0.6323 0.5582 0.2459; neighbours 1 P at 1.54 Å, 2 Fe at 2.01–2.10 Å
O ×4 at 0.5512 0.2500 0.5222; neighbours 1 P at 1.51 Å, 1 Fe at 1.91 Å
O ×4 at 0.9018 0.2500 0.3595; neighbours 4 Fe at 1.89–2.16 Å
O ×4 at 0.2089 0.2500 0.5062; neighbours 1 P at 1.55 Å, 3 Fe at 2.21 Å
Volume 87.5 Å³ per formula unit, formation energy −385 kcal/mol

---

### FeP4O11
Space group P2_1/c (No. 14), 64 atoms in the conventional cell
Cell: a = 8.109 Å, b = 12.303 Å, c = 11.155 Å, β = 130.74 °
Fe ×4 at 0.5090 0.4710 0.7380; neighbours 6 O at 2.07–2.16 Å
P ×4 at 0.4982 0.2145 0.6007; neighbours 4 O at 1.46–1.62 Å
P ×4 at 0.1487 0.1672 0.2681; neighbours 4 O at 1.45–1.58 Å
P ×4 at 0.1588 0.4953 0.3434; neighbours 4 O at 1.47–1.63 Å
P ×4 at 0.1495 0.8495 0.4015; neighbours 4 O at 1.45–1.59 Å
O ×4 at 0.7152 0.8974 0.7456; neighbours 1 P at 1.45 Å, 1 Fe at 2.14 Å
O ×4 at 0.2949 0.4643 0.3053; neighbours 1 P at 1.47 Å, 1 Fe at 2.10 Å
O ×4 at 0.3379 0.7828 0.4351; neighbours 2 P at 1.55–1.62 Å
O ×4 at 0.4992 0.1056 0.6548; neighbours 1 P at 1.47 Å, 1 Fe at 2.07 Å
O ×4 at 0.5386 0.3133 0.6890; neighbours 1 P at 1.46 Å, 1 Fe at 2.07 Å
O ×4 at 0.7931 0.4212 0.9730; neighbours 1 P at 1.45 Å, 1 Fe at 2.16 Å
O ×4 at 0.2709 0.2347 0.4231; neighbours 2 P at 1.56–1.62 Å
O ×4 at 0.0147 0.2570 0.1349; neighbours 2 P at 1.58 Å
O ×4 at 0.0375 0.9065 0.2395; neighbours 2 P at 1.56–1.63 Å
O ×4 at 0.0220 0.6023 0.2383; neighbours 2 P at 1.56–1.62 Å
O ×4 at 0.2399 0.5125 0.5042; neighbours 1 P at 1.47 Å, 1 Fe at 2.10 Å
Volume 210.8 Å³ per formula unit, formation energy −844 kcal/mol

---

### FePO4
Space group R3 (No. 146), 108 atoms in the conventional cell
Cell: a = 14.022 Å, c = 9.271 Å
Fe ×9 at 0.8665 0.5464 0.0808; neighbours 4 O at 1.84–1.87 Å
Fe ×9 at 0.6647 0.5352 0.5813; neighbours 4 O at 1.84–1.86 Å
P ×9 at 0.3345 0.4625 0.7509; neighbours 4 O at 1.52 Å
P ×9 at 0.8796 0.3470 0.9170; neighbours 4 O at 1.52 Å
O ×9 at 0.6554 0.6431 0.9149; neighbours 1 P at 1.53 Å, 1 Fe at 1.86 Å
O ×9 at 0.8899 0.4425 0.4503; neighbours 1 P at 1.53 Å, 1 Fe at 1.84 Å
O ×9 at 0.8120 0.9601 0.9372; neighbours 1 P at 1.53 Å, 1 Fe at 1.87 Å
O ×9 at 0.5676 0.4565 0.0267; neighbours 1 P at 1.53 Å, 1 Fe at 1.85 Å
O ×9 at 0.5203 0.1431 0.7669; neighbours 1 P at 1.53 Å, 1 Fe at 1.86 Å
O ×9 at 0.4145 0.5354 0.8672; neighbours 1 P at 1.52 Å, 1 Fe at 1.85 Å
O ×9 at 0.0215 0.6710 0.7486; neighbours 1 P at 1.53 Å, 1 Fe at 1.87 Å
O ×9 at 0.4473 0.2141 0.9575; neighbours 1 P at 1.52 Å, 1 Fe at 1.84 Å
Volume 87.7 Å³ per formula unit, formation energy −300 kcal/mol

---

### FePO4
Space group Pca2_1 (No. 29), 48 atoms in the conventional cell
Cell: a = 10.128 Å, b = 5.130 Å, c = 14.240 Å
Fe ×4 at 0.5371 0.3702 0.5018; neighbours 4 O at 1.85 Å
Fe ×4 at 0.7133 0.0205 0.7514; neighbours 4 O at 1.85 Å
P ×4 at 0.5416 0.8686 0.3754; neighbours 4 O at 1.53 Å
P ×4 at 0.7169 0.5232 0.1282; neighbours 4 O at 1.53 Å
O ×4 at 0.5126 0.5829 0.3977; neighbours 1 P at 1.53 Å, 1 Fe at 1.86 Å
O ×4 at 0.5384 0.0477 0.7896; neighbours 1 P at 1.53 Å, 1 Fe at 1.86 Å
O ×4 at 0.4944 0.9683 0.9617; neighbours 1 P at 1.53 Å, 1 Fe at 1.86 Å
O ×4 at 0.5713 0.5535 0.1025; neighbours 1 P at 1.53 Å, 1 Fe at 1.85 Å
O ×4 at 0.6884 0.9046 0.3532; neighbours 1 P at 1.53 Å, 1 Fe at 1.86 Å
O ×4 at 0.7729 0.3462 0.7141; neighbours 1 P at 1.53 Å, 1 Fe at 1.85 Å
O ×4 at 0.7093 0.4065 0.5445; neighbours 1 P at 1.53 Å, 1 Fe at 1.86 Å
O ×4 at 0.7761 0.7899 0.1516; neighbours 1 P at 1.53 Å, 1 Fe at 1.85 Å
Volume 92.5 Å³ per formula unit, formation energy −300 kcal/mol

* * *

Crystal structures of Li7Fe4P8O28 (±30 kJ/mol)

A) P1, 503.8 Å³ per formula unit, relative energy 3.2 kJ/mol
   Li: 4 to 5 O at 1.80–2.41 Å
   Fe: 5 to 6 O at 1.90–2.27 Å
   P: 4 O at 1.47–1.61 Å
   O: 1 to 2 P at 1.47–1.61 Å, 0 to 2 Li at 1.80–2.41 Å, 0 to 2 Fe at 1.90–2.27 Å

B) P-1, 501.2 Å³ per formula unit, relative energy 0.0 kJ/mol
   Li: 4 to 5 O at 1.86–2.35 Å
   Fe: 5 to 6 O at 1.94–2.25 Å
   P: 4 O at 1.49–1.61 Å
   O: 1 to 2 P at 1.49–1.61 Å, 0 to 2 Li at 1.86–2.35 Å, 0 to 2 Fe at 1.94–2.25 Å

* * *

Relaxed crystal structures (±3 kJ/mol per atom)

Li2Fe3P4O14
Space group P-1 (No. 2), 46 atoms in the conventional cell
Cell: a = 5.230 Å, b = 6.376 Å, c = 15.716 Å, α = 82.67 °, β = 82.60 °, γ = 72.19 °
Li ×2 at 0.0794 0.1974 0.9825
Li ×2 at 0.3353 0.7106 0.1187
Fe ×2 at 0.1867 0.2997 0.5933
Fe ×2 at 0.0512 0.6370 0.8189
Fe ×2 at 0.2362 0.9647 0.3317
P ×2 at 0.1853 0.1068 0.7965
P ×2 at 0.3763 0.4162 0.3193
P ×2 at 0.5309 0.2434 0.0738
P ×2 at 0.2970 0.7897 0.5400
O ×2 at 0.0168 0.0171 0.2095
O ×2 at 0.2296 0.3038 0.0670
O ×2 at 0.2292 0.2807 0.2819
O ×2 at 0.0463 0.3022 0.8501
O ×2 at 0.1884 0.6473 0.3319
O ×2 at 0.1596 0.6110 0.5478
O ×2 at 0.3394 0.1577 0.7126
O ×2 at 0.5777 0.0418 0.1480
O ×2 at 0.1237 0.9935 0.5832
O ×2 at 0.7130 0.1451 0.9962
O ×2 at 0.4292 0.2987 0.4138
O ×2 at 0.3885 0.5698 0.8979
O ×2 at 0.5910 0.1568 0.5516
O ×2 at 0.6429 0.4175 0.2733
Volume 246.3 Å³ per formula unit, formation energy -5201 kJ/mol

---

Li2Fe3P4O14
Space group P-1 (No. 2), 23 atoms in the conventional cell
Cell: a = 5.545 Å, b = 6.943 Å, c = 7.264 Å, α = 100.92 °, β = 95.48 °, γ = 112.55 °
Li ×2 at 0.3301 0.9913 0.6901
Fe ×2 at 0.3193 0.5091 0.3235
Fe ×1 at 0.0000 0.0000 0.0000
P ×2 at 0.9392 0.7259 0.3483
P ×2 at 0.6401 0.2992 0.0636
O ×2 at 0.8599 0.5364 0.1586
O ×2 at 0.2849 0.3456 0.5392
O ×2 at 0.7715 0.1552 0.1123
O ×2 at 0.4104 0.7165 0.1468
O ×2 at 0.1946 0.7397 0.4592
O ×2 at 0.0334 0.0788 0.7229
O ×2 at 0.6105 0.7323 0.8515
Volume 249.2 Å³ per formula unit, formation energy -5172 kJ/mol

---

LiFe2P2O8
Space group Cm (No. 8), 26 atoms in the conventional cell
Cell: a = 7.995 Å, b = 5.339 Å, c = 6.230 Å, β = 90.97 °
Li ×2 at 0.8313 0.0000 0.5031
Fe ×2 at 0.4993 0.0000 0.2380
Fe ×2 at 0.5018 0.0000 0.7597
P ×2 at 0.8551 0.0000 0.0055
P ×2 at 0.1567 0.0000 0.4946
O ×2 at 0.7451 0.0000 0.2044
O ×4 at 0.4680 0.2641 0.0126
O ×2 at 0.7530 0.0000 0.7975
O ×2 at 0.2588 0.0000 0.6985
O ×4 at 0.5370 0.2671 0.4876
O ×2 at 0.2650 0.0000 0.2982
Volume 133.0 Å³ per formula unit, formation energy -2887 kJ/mol

---

Li4FeP2O8
Space group P2_1/c (No. 14), 60 atoms in the conventional cell
Cell: a = 8.132 Å, b = 10.251 Å, c = 8.067 Å, β = 104.66 °
Li ×4 at 0.9755 0.9251 0.2258
Li ×4 at 0.8995 0.6616 0.3986
Li ×4 at 0.6522 0.6546 0.6499
Li ×4 at 0.8505 0.1636 0.3464
Fe ×4 at 0.4058 0.6556 0.9081
P ×4 at 0.2076 0.0914 0.4748
P ×4 at 0.2672 0.5923 0.5301
O ×4 at 0.2961 0.6688 0.3760
O ×4 at 0.0595 0.0970 0.3134
O ×4 at 0.4305 0.6080 0.6767
O ×4 at 0.2268 0.4501 0.4792
O ×4 at 0.2550 0.5527 0.0162
O ×4 at 0.8414 0.6541 0.8718
O ×4 at 0.8824 0.3471 0.4115
O ×4 at 0.3599 0.3351 0.9380
Volume 162.6 Å³ per formula unit, formation energy -3667 kJ/mol

---

LiFe2P2O8
Space group C2 (No. 5), 26 atoms in the conventional cell
Cell: a = 6.804 Å, b = 7.611 Å, c = 6.726 Å, β = 92.01 °
Li ×2 at 0.5000 0.9958 0.5000
Fe ×2 at 0.5000 0.4990 0.5000
Fe ×2 at 0.5000 0.0102 0.0000
P ×4 at 0.2559 0.7490 0.7519
O ×4 at 0.5741 0.1296 0.7452
O ×4 at 0.7220 0.8463 0.0540
O ×4 at 0.2357 0.8803 0.5725
O ×4 at 0.4426 0.6423 0.7122
Volume 174.1 Å³ per formula unit, formation energy -2801 kJ/mol

---

Li5Fe4P4O16
Space group Cc (No. 9), 116 atoms in the conventional cell
Cell: a = 13.319 Å, b = 9.933 Å, c = 10.194 Å, β = 90.25 °
Li ×4 at 0.4033 0.4852 0.9302
Li ×4 at 0.0258 0.7724 0.8398
Li ×4 at 0.0214 0.2835 0.8443
Li ×4 at 0.7667 0.5318 0.6464
Li ×4 at 0.2745 0.5273 0.6609
Fe ×4 at 0.7739 0.2903 0.8450
Fe ×4 at 0.7669 0.7631 0.8451
Fe ×4 at 0.0286 0.0454 0.6536
Fe ×4 at 0.0233 0.5156 0.6477
P ×4 at 0.6373 0.5283 0.9031
P ×4 at 0.1560 0.5298 0.9065
P ×4 at 0.8976 0.2838 0.5925
P ×4 at 0.8966 0.7772 0.5946
O ×4 at 0.8992 0.2588 0.9470
O ×4 at 0.8956 0.7670 0.9481
O ×4 at 0.1518 0.6817 0.8803
O ×4 at 0.1364 0.1830 0.8883
O ×4 at 0.7279 0.4790 0.8215
O ×4 at 0.2566 0.4740 0.8505
O ×4 at 0.5372 0.4705 0.8502
O ×4 at 0.0665 0.4651 0.8361
O ×4 at 0.8004 0.7207 0.6566
O ×4 at 0.8098 0.2171 0.6647
O ×4 at 0.9988 0.2510 0.6561
O ×4 at 0.9886 0.7172 0.6637
O ×4 at 0.3949 0.4319 0.6066
O ×4 at 0.8873 0.4384 0.6001
O ×4 at 0.6527 0.5158 0.5440
O ×4 at 0.1533 0.5033 0.5535
Volume 337.1 Å³ per formula unit, formation energy -6356 kJ/mol

---

Li2Fe3P5O18
Space group C2/c (No. 15), 112 atoms in the conventional cell
Cell: a = 25.490 Å, b = 4.845 Å, c = 12.350 Å, β = 91.38 °
Li ×8 at 0.6684 0.1500 0.8635
Fe ×8 at 0.6976 0.5802 0.6196
Fe ×4 at 0.5000 0.0000 0.5000
P ×8 at 0.5683 0.4975 0.5913
P ×8 at 0.7283 0.5758 0.8717
P ×4 at 0.0000 0.2652 0.7500
O ×8 at 0.5237 0.9187 0.8440
O ×8 at 0.5450 0.3210 0.0041
O ×8 at 0.5425 0.5578 0.7058
O ×8 at 0.5615 0.1961 0.5675
O ×8 at 0.6256 0.5683 0.6147
O ×8 at 0.6979 0.4408 0.9631
O ×8 at 0.6967 0.4757 0.7721
O ×8 at 0.7151 0.9669 0.6305
O ×8 at 0.7297 0.8909 0.8808
Volume 381.2 Å³ per formula unit, formation energy -6168 kJ/mol

---

LiFe2P3O13
Space group P-1 (No. 2), 38 atoms in the conventional cell
Cell: a = 6.140 Å, b = 7.493 Å, c = 10.642 Å, α = 74.93 °, β = 85.99 °, γ = 81.40 °
Li ×2 at 0.8048 0.4150 0.1677
Fe ×2 at 0.7831 0.8199 0.9038
Fe ×2 at 0.2503 0.2883 0.6018
P ×2 at 0.8712 0.5330 0.7040
P ×2 at 0.7229 0.0589 0.1115
P ×2 at 0.7675 0.2020 0.6656
O ×2 at 0.4199 0.9875 0.5351
O ×2 at 0.4879 0.7979 0.8910
O ×2 at 0.8796 0.5043 0.3286
O ×2 at 0.1024 0.8151 0.8864
O ×2 at 0.7904 0.3331 0.7621
O ×2 at 0.7986 0.6634 0.0448
O ×2 at 0.1441 0.3808 0.1820
O ×2 at 0.2673 0.3658 0.4097
O ×2 at 0.5593 0.2901 0.5932
O ×2 at 0.9703 0.2193 0.5757
O ×2 at 0.7581 0.0043 0.7398
O ×2 at 0.7320 0.8875 0.2215
O ×2 at 0.2599 0.9835 0.0253
Volume 233.6 Å³ per formula unit, formation energy -3509 kJ/mol